## Relaxed crystal structures (calculated, ±3 kJ/mol per atom)

### KO2
Space group Immm (No. 71), 6 atoms in the conventional cell
Cell: a = 3.667 Å, b = 4.065 Å, c = 6.789 Å
K ×2 at 0.0000 0.5000 0.0000; neighbours 10 O at 2.73–2.82 Å
O ×4 at 0.0000 0.5000 0.4014; neighbours 1 O at 1.34 Å, 5 K at 2.73–2.82 Å
Volume 50.6 Å³ per formula unit, formation energy -274 kJ/mol

### K2O2
Space group Cmce (No. 64), 16 atoms in the conventional cell
Cell: a = 6.665 Å, b = 6.939 Å, c = 6.425 Å
K ×8 at 0.7500 0.8417 0.2500; neighbours 6 O at 2.66–2.69 Å
O ×8 at 0.5000 0.9107 0.9306; neighbours 1 O at 1.53 Å, 6 K at 2.66–2.69 Å
Volume 74.3 Å³ per formula unit, formation energy -483 kJ/mol

## Relaxed crystal structures (±0.03 eV/atom)

### KO3
Space group I4/mcm (No. 140), 32 atoms in the conventional cell
Cell: a = 8.570 Å, c = 7.045 Å
K ×4 at 0.5000 0.0000 0.2500; neighbours 12 O at 2.83–3.19 Å
K ×4 at 0.5000 0.5000 0.2500; neighbours 16 O at 2.83–3.52 Å
O ×16 at 0.5653 0.7495 0.5000; neighbours 1 O at 1.35 Å, 4 K at 2.83 Å
O ×8 at 0.7804 0.7196 0.0000; neighbours 2 O at 1.35 Å, 6 K at 3.19–3.52 Å
Volume 64.7 Å³ per formula unit, formation energy −0.679 eV/atom

---

### K2OsO6
Space group P1 (No. 1), 9 atoms in the conventional cell
Cell: a = 5.582 Å, b = 5.646 Å, c = 6.239 Å, α = 63.81 °, β = 64.16 °, γ = 67.83 °
K ×1 at 0.2484 0.2543 0.2903; neighbours 10 O at 2.69–3.50 Å
K ×1 at 0.7356 0.7536 0.7475; neighbours 9 O at 2.70–3.42 Å
Os ×1 at 0.9760 0.9830 0.0427; neighbours 6 O at 1.74–2.05 Å
O ×1 at 0.2763 0.8562 0.1264; neighbours 1 Os at 1.77 Å, 3 K at 2.70–3.13 Å
O ×1 at 0.7576 0.2102 0.8465; neighbours 1 Os at 1.83 Å, 4 K at 2.81–3.33 Å
O ×1 at 0.1580 0.2646 0.7652; neighbours 1 Os at 1.95 Å, 4 K at 2.80–3.50 Å
O ×1 at 0.8529 0.6923 0.1631; neighbours 1 Os at 1.74 Å, 2 K at 2.70–2.79 Å
O ×1 at 0.7830 0.1333 0.2800; neighbours 1 Os at 1.76 Å, 3 K at 2.72–2.96 Å
O ×1 at 0.2123 0.8526 0.7384; neighbours 1 Os at 2.05 Å, 3 K at 2.69–2.89 Å
Volume 154.6 Å³ per formula unit, formation energy −0.962 eV/atom

---

### KOsO3
Space group Pm-3m (No. 221), 5 atoms in the conventional cell
Cell: a = 3.873 Å
K ×1 at 0.0000 0.0000 0.0000; neighbours 12 O at 2.74 Å
Os ×1 at 0.5000 0.5000 0.5000; neighbours 6 O at 1.94 Å
O ×3 at 0.5000 0.5000 0.0000; neighbours 2 Os at 1.94 Å, 4 K at 2.74 Å
Volume 58.1 Å³ per formula unit, formation energy −1.328 eV/atom

---

### KOs2O6
Space group P-1 (No. 2), 18 atoms in the conventional cell
Cell: a = 5.538 Å, b = 6.429 Å, c = 7.206 Å, α = 65.33 °, β = 70.65 °, γ = 75.52 °
K ×2 at 0.8082 0.3037 0.1068; neighbours 12 O at 2.70–3.51 Å
Os ×2 at 0.8139 0.6407 0.5502; neighbours 6 O at 1.92–1.96 Å, 1 Os at 2.51 Å
Os ×2 at 0.3636 0.9154 0.2361; neighbours 6 O at 1.86–1.93 Å
O ×2 at 0.2993 0.0426 0.9593; neighbours 2 Os at 1.93 Å, 2 K at 2.70–2.94 Å
O ×2 at 0.0090 0.8940 0.3722; neighbours 2 Os at 1.89–1.92 Å, 1 K at 2.75 Å
O ×2 at 0.3002 0.2241 0.2316; neighbours 2 Os at 1.92–1.96 Å, 3 K at 2.77–3.07 Å
O ×2 at 0.8945 0.5204 0.3266; neighbours 2 Os at 1.95 Å, 2 K at 2.71–2.88 Å
O ×2 at 0.3794 0.6100 0.2553; neighbours 2 Os at 1.89–1.92 Å, 2 K at 2.90–2.91 Å
O ×2 at 0.5066 0.8140 0.4640; neighbours 2 Os at 1.86–1.92 Å, 2 K at 2.88–3.51 Å
Volume 109.0 Å³ per formula unit, formation energy −1.200 eV/atom

---

### K4P2O7
Space group P6_3/mmc (No. 194), 26 atoms in the conventional cell
Cell: a = 5.874 Å, c = 14.817 Å
K ×4 at 0.6667 0.3333 0.4196; neighbours 9 O at 2.99–3.22 Å
K ×2 at 0.0000 0.0000 0.7500; neighbours 9 O at 2.80–3.39 Å
K ×2 at 0.0000 0.0000 0.5000; neighbours 6 O at 2.57 Å
P ×4 at 0.6667 0.3333 0.6422; neighbours 4 O at 1.51–1.60 Å
O ×12 at 0.8096 0.6193 0.6138; neighbours 1 P at 1.51 Å, 5 K at 2.57–3.22 Å
O ×2 at 0.6667 0.3333 0.7500; neighbours 2 P at 1.60 Å, 3 K at 3.39 Å
Volume 221.4 Å³ per formula unit, formation energy −2.529 eV/atom

---

### KPO3
Space group Pa-3 (No. 205), 240 atoms in the conventional cell
Cell: a = 15.649 Å
K ×4 at 0.0000 0.5000 0.0000; neighbours 12 O at 2.88–3.22 Å
K ×4 at 0.0000 0.0000 0.0000; neighbours 6 O at 2.73 Å
K ×8 at 0.7671 0.2329 0.7329; neighbours 6 O at 2.75–2.78 Å
K ×24 at 0.5598 0.2562 0.6219; neighbours 7 O at 2.61–3.53 Å
K ×8 at 0.3724 0.6276 0.1276; neighbours 6 O at 2.61–2.69 Å
P ×24 at 0.7258 0.0776 0.5581; neighbours 4 O at 1.48–1.62 Å
P ×24 at 0.5477 0.1538 0.8287; neighbours 4 O at 1.48–1.61 Å
O ×24 at 0.8170 0.0930 0.5120; neighbours 2 P at 1.61 Å, 1 K at 3.22 Å
O ×24 at 0.7547 0.0217 0.6390; neighbours 2 P at 1.60 Å, 1 K at 3.05 Å
O ×24 at 0.6731 0.0231 0.5012; neighbours 1 P at 1.48 Å, 3 K at 2.69–2.78 Å
O ×24 at 0.6922 0.1592 0.5918; neighbours 1 P at 1.48 Å, 2 K at 2.61–2.75 Å
O ×24 at 0.5883 0.0728 0.8560; neighbours 1 P at 1.48 Å, 3 K at 2.65–2.88 Å
O ×24 at 0.6021 0.2251 0.7982; neighbours 1 P at 1.48 Å, 4 K at 2.61–3.53 Å
Volume 79.8 Å³ per formula unit, formation energy −2.557 eV/atom